Crystal structures (calculated, ±5 kJ/mol per atom)

### DyFe4Si2
Space group P4_2/mnm (No. 136), 14 atoms in the conventional cell
Cell: a = 7.104 Å, c = 3.779 Å
Dy ×2 at 0.5000 0.5000 0.5000; neighbours 6 Si at 2.84–2.89 Å, 12 Fe at 3.11–3.19 Å, 2 Dy at 3.78 Å
Fe ×8 at 0.6502 0.9109 0.5000; neighbours 3 Si at 2.37 Å, 6 Fe at 2.48–2.62 Å, 3 Dy at 3.11–3.19 Å
Si ×4 at 0.7826 0.2174 0.5000; neighbours 6 Fe at 2.37 Å, 3 Dy at 2.84–2.89 Å
Volume 95.4 Å³ per formula unit, formation energy -268 kJ/mol
Same arrangement of atoms: ErCo4Ge2, BaPt2Cd4, TmFe4Si2, YNi4P2

### MgNiTiS4
Space group Imma (No. 74), 28 atoms in the conventional cell
Cell: a = 7.149 Å, b = 7.193 Å, c = 10.221 Å
Mg ×4 at 0.0000 0.7500 0.8871; neighbours 4 S at 2.38–2.42 Å
Ti ×4 at 0.2500 0.2500 0.7500; neighbours 6 S at 2.41–2.45 Å
Ni ×4 at 0.0000 0.0000 0.5000; neighbours 6 S at 2.40–2.49 Å
S ×8 at 0.0000 0.4819 0.7433; neighbours 1 Mg at 2.42 Å, 2 Ti at 2.45 Å, 1 Ni at 2.49 Å
S ×8 at 0.7213 0.2500 0.9853; neighbours 1 Mg at 2.38 Å, 2 Ni at 2.40 Å, 1 Ti at 2.41 Å
Volume 131.4 Å³ per formula unit, formation energy -775 kJ/mol

### Ag4MgMn4O16
Space group P1 (No. 1), 25 atoms in the conventional cell
Cell: a = 5.675 Å, b = 7.103 Å, c = 8.746 Å, α = 77.85 °, β = 85.70 °, γ = 83.37 °
Mg ×1 at 0.2854 0.7492 0.8131; neighbours 6 O at 2.00–2.27 Å
Mn ×1 at 0.2585 0.1390 0.6771; neighbours 4 O at 1.63–1.72 Å
Mn ×1 at 0.7580 0.6060 0.8174; neighbours 4 O at 1.61–1.70 Å
Mn ×1 at 0.2524 0.4038 0.1667; neighbours 4 O at 1.60–1.65 Å
Mn ×1 at 0.7486 0.8693 0.3296; neighbours 4 O at 1.60–1.65 Å
Ag ×1 at 0.7333 0.0872 0.9099; neighbours 6 O at 2.25–2.63 Å
Ag ×1 at 0.2593 0.6252 0.5023; neighbours 7 O at 2.34–2.67 Å
Ag ×1 at 0.7361 0.3419 0.4670; neighbours 6 O at 2.30–2.47 Å
Ag ×1 at 0.2744 0.9298 0.0998; neighbours 6 O at 2.18–2.72 Å
O ×1 at 0.1491 0.0173 0.8546; neighbours 1 Mn at 1.72 Å, 1 Mg at 2.06 Å, 2 Ag at 2.25–2.39 Å
O ×1 at 0.5223 0.2057 0.6966; neighbours 1 Mn at 1.65 Å, 2 Ag at 2.25–2.35 Å
O ×1 at 0.7611 0.9990 0.4577; neighbours 1 Mn at 1.60 Å, 1 Ag at 2.44 Å
O ×1 at 0.8087 0.4010 0.9359; neighbours 1 Mn at 1.61 Å, 1 Ag at 2.38 Å
O ×1 at 0.1973 0.6122 0.0427; neighbours 1 Mn at 1.65 Å, 1 Mg at 2.09 Å, 1 Ag at 2.50 Å
O ×1 at 0.4710 0.8351 0.3117; neighbours 1 Mn at 1.65 Å, 2 Ag at 2.18–2.35 Å
O ×1 at 0.2978 0.9637 0.5805; neighbours 1 Mn at 1.63 Å, 1 Mg at 2.27 Å, 1 Ag at 2.67 Å
O ×1 at 0.8970 0.6585 0.3839; neighbours 1 Mn at 1.63 Å, 2 Ag at 2.34–2.47 Å
O ×1 at 0.3910 0.2438 0.0764; neighbours 1 Mn at 1.62 Å, 2 Ag at 2.36–2.63 Å
O ×1 at 0.8623 0.9778 0.1617; neighbours 1 Mn at 1.63 Å, 2 Ag at 2.32–2.36 Å
O ×1 at 0.6075 0.7759 0.9088; neighbours 1 Mn at 1.70 Å, 1 Mg at 2.11 Å, 2 Ag at 2.40–2.72 Å
O ×1 at 0.0079 0.3252 0.2441; neighbours 1 Mn at 1.60 Å, 1 Ag at 2.41 Å
O ×1 at 0.9968 0.6925 0.7191; neighbours 1 Mn at 1.66 Å, 1 Mg at 2.00 Å, 1 Ag at 2.42 Å
O ×1 at 0.4131 0.4343 0.3052; neighbours 1 Mn at 1.63 Å, 2 Ag at 2.35–2.46 Å
O ×1 at 0.0732 0.3233 0.6031; neighbours 1 Mn at 1.63 Å, 2 Ag at 2.30–2.47 Å
O ×1 at 0.5399 0.5890 0.7007; neighbours 1 Mn at 1.69 Å, 1 Mg at 2.06 Å, 1 Ag at 2.40 Å
Volume 341.9 Å³ per formula unit, formation energy -2385 kJ/mol

### LiBi4O7
Space group P1 (No. 1), 24 atoms in the conventional cell
Cell: a = 7.205 Å, b = 7.343 Å, c = 7.552 Å, α = 77.67 °, β = 69.38 °, γ = 83.07 °
Li ×1 at 0.9943 0.0010 0.0523; neighbours 4 O at 1.97–2.04 Å
Li ×1 at 0.9131 0.0798 0.4738; neighbours 4 O at 1.92–2.01 Å
Bi ×1 at 0.7916 0.4132 0.1559; neighbours 4 O at 2.12–2.29 Å
Bi ×1 at 0.2979 0.2325 0.1400; neighbours 4 O at 2.08–2.84 Å
Bi ×1 at 0.8514 0.4121 0.6577; neighbours 4 O at 2.12–2.55 Å
Bi ×1 at 0.3172 0.1264 0.6800; neighbours 6 O at 2.09–2.76 Å
Bi ×1 at 0.6598 0.8432 0.3985; neighbours 6 O at 2.07–2.15 Å
Bi ×1 at 0.2558 0.7229 0.2995; neighbours 5 O at 2.06–2.46 Å
Bi ×1 at 0.6943 0.9210 0.8810; neighbours 5 O at 2.05–2.67 Å
Bi ×1 at 0.2501 0.6399 0.8157; neighbours 6 O at 2.13–2.77 Å
O ×1 at 0.6918 0.0207 0.1347; neighbours 1 Li at 2.04 Å, 2 Bi at 2.09–2.19 Å
O ×1 at 0.9446 0.0642 0.7191; neighbours 1 Li at 1.92 Å, 3 Bi at 2.05–2.68 Å
O ×1 at 0.6315 0.0579 0.5486; neighbours 1 Li at 1.92 Å, 3 Bi at 2.08–2.67 Å
O ×1 at 0.9207 0.3562 0.3770; neighbours 1 Li at 2.01 Å, 3 Bi at 2.12–2.84 Å
O ×1 at 0.3290 0.5191 0.0848; neighbours 3 Bi at 2.08–2.32 Å
O ×1 at 0.5857 0.6255 0.3051; neighbours 3 Bi at 2.07–2.41 Å
O ×1 at 0.9340 0.6558 0.9759; neighbours 3 Bi at 2.12–2.60 Å
O ×1 at 0.0841 0.2611 0.0065; neighbours 1 Li at 2.01 Å, 3 Bi at 2.09–2.76 Å
O ×1 at 0.4954 0.1965 0.8661; neighbours 3 Bi at 2.11–2.37 Å
O ×1 at 0.6576 0.6587 0.6482; neighbours 3 Bi at 2.07–2.77 Å
O ×1 at 0.1363 0.5297 0.5463; neighbours 3 Bi at 2.06–2.74 Å
O ×1 at 0.3424 0.8872 0.5086; neighbours 4 Bi at 2.15–2.55 Å
O ×1 at 0.9626 0.8808 0.3207; neighbours 2 Li at 1.97 Å, 2 Bi at 2.09–2.25 Å
O ×1 at 0.2586 0.8947 0.9041; neighbours 1 Li at 2.00 Å, 2 Bi at 2.09–2.13 Å
Volume 182.4 Å³ per formula unit, formation energy -1445 kJ/mol

### Li4Cr3Sn5O16
Space group Cm (No. 8), 56 atoms in the conventional cell
Cell: a = 10.473 Å, b = 6.069 Å, c = 9.702 Å, β = 90.46 °
Li ×2 at 0.1691 0.5000 0.1093; neighbours 4 O at 1.99–2.06 Å
Li ×2 at 0.4861 0.5000 0.0126; neighbours 4 O at 1.76–2.12 Å
Li ×2 at 0.4906 0.5000 0.5019; neighbours 4 O at 1.78–1.99 Å
Li ×2 at 0.8344 0.5000 0.5956; neighbours 4 O at 1.96–2.04 Å
Cr ×2 at 0.3307 0.5000 0.7842; neighbours 6 O at 1.98–2.05 Å
Cr ×4 at 0.9158 0.2560 0.2864; neighbours 6 O at 1.99–2.06 Å
Sn ×2 at 0.1714 0.5000 0.5026; neighbours 6 O at 2.03–2.19 Å
Sn ×2 at 0.6693 0.5000 0.2865; neighbours 6 O at 2.02–2.09 Å
Sn ×2 at 0.8394 0.5000 0.0142; neighbours 6 O at 2.10–2.13 Å
Sn ×4 at 0.0852 0.2529 0.7854; neighbours 6 O at 2.04–2.09 Å
O ×2 at 0.0176 0.5000 0.6548; neighbours 1 Li at 2.00 Å, 3 Sn at 2.08–2.19 Å
O ×2 at 0.1715 0.5000 0.8969; neighbours 1 Cr at 2.00 Å, 2 Sn at 2.05 Å, 1 Li at 2.06 Å
O ×2 at 0.4956 0.5000 0.6856; neighbours 1 Li at 1.78 Å, 1 Cr at 1.98 Å, 2 Sn at 2.04 Å
O ×2 at 0.4964 0.5000 0.1937; neighbours 1 Li at 1.76 Å, 2 Cr at 1.99 Å, 1 Sn at 2.02 Å
O ×2 at 0.6619 0.5000 0.9064; neighbours 3 Sn at 2.09–2.13 Å, 1 Li at 2.12 Å
O ×2 at 0.3380 0.5000 0.3970; neighbours 1 Li at 1.89 Å, 1 Sn at 2.03 Å, 2 Cr at 2.06 Å
O ×2 at 0.8368 0.5000 0.3936; neighbours 1 Li at 1.96 Å, 2 Cr at 1.99 Å, 1 Sn at 2.03 Å
O ×2 at 0.9835 0.5000 0.1654; neighbours 2 Cr at 2.02 Å, 1 Li at 2.02 Å, 1 Sn at 2.10 Å
O ×4 at 0.0791 0.2428 0.4042; neighbours 1 Li at 1.99 Å, 1 Cr at 2.05 Å, 2 Sn at 2.07–2.09 Å
O ×4 at 0.2432 0.2796 0.6589; neighbours 1 Cr at 2.02 Å, 1 Li at 2.04 Å, 2 Sn at 2.07–2.15 Å
O ×4 at 0.7624 0.2749 0.1605; neighbours 1 Li at 1.99 Å, 1 Cr at 2.01 Å, 2 Sn at 2.08–2.13 Å
O ×4 at 0.9181 0.2404 0.9005; neighbours 1 Li at 1.95 Å, 1 Cr at 2.05 Å, 2 Sn at 2.08 Å
Volume 308.3 Å³ per formula unit, formation energy -5712 kJ/mol

### Na5Ni2C4PO16
Space group P1 (No. 1), 56 atoms in the conventional cell
Cell: a = 9.546 Å, b = 9.548 Å, c = 9.604 Å, α = 119.05 °, β = 119.08 °, γ = 90.13 °
Na ×1 at 0.0790 0.8549 0.1820; neighbours 6 O at 2.32–2.68 Å
Na ×1 at 0.0563 0.7140 0.5893; neighbours 6 O at 2.24–2.97 Å
Na ×1 at 0.6443 0.4208 0.3177; neighbours 6 O at 2.32–2.69 Å
Na ×1 at 0.7861 0.4440 0.9116; neighbours 6 O at 2.24–2.97 Å
Na ×1 at 0.4448 0.5985 0.6741; neighbours 8 O at 2.23–3.02 Å
Na ×1 at 0.9012 0.0539 0.8255; neighbours 7 O at 2.23–3.02 Å
Na ×1 at 0.3215 0.5967 0.2351; neighbours 6 O at 2.30–2.51 Å
Na ×1 at 0.9035 0.1784 0.2646; neighbours 6 O at 2.30–2.51 Å
Na ×1 at 0.0873 0.4124 0.7495; neighbours 6 O at 2.33–2.41 Å
Na ×1 at 0.3400 0.1589 0.2492; neighbours 6 O at 2.27–2.46 Å
Ni ×1 at 0.4972 0.0040 0.4989; neighbours 6 O at 1.86–2.14 Å
Ni ×1 at 0.4959 0.0027 0.0007; neighbours 6 O at 1.86–2.14 Å
Ni ×1 at 0.4962 0.5025 0.9950; neighbours 6 O at 2.05–2.12 Å
Ni ×1 at 0.9972 0.0036 0.5048; neighbours 6 O at 2.05–2.12 Å
P ×1 at 0.1317 0.3695 0.2509; neighbours 4 O at 1.51–1.55 Å
P ×1 at 0.8744 0.6258 0.7504; neighbours 4 O at 1.51–1.55 Å
C ×1 at 0.2927 0.8583 0.5674; neighbours 3 O at 1.27–1.31 Å
C ×1 at 0.6419 0.2072 0.9324; neighbours 3 O at 1.27–1.31 Å
C ×1 at 0.2940 0.2217 0.5775; neighbours 3 O at 1.27–1.31 Å
C ×1 at 0.2781 0.2059 0.9221; neighbours 3 O at 1.27–1.31 Å
C ×1 at 0.6979 0.7842 0.4130; neighbours 3 O at 1.27–1.29 Å
C ×1 at 0.7155 0.8021 0.0867; neighbours 3 O at 1.27–1.29 Å
C ×1 at 0.3455 0.7886 0.0588; neighbours 3 O at 1.27–1.31 Å
C ×1 at 0.7112 0.1543 0.4406; neighbours 3 O at 1.27–1.31 Å
O ×1 at 0.3206 0.4319 0.3517; neighbours 1 P at 1.51 Å, 3 Na at 2.27–2.34 Å
O ×1 at 0.0674 0.1805 0.1476; neighbours 1 P at 1.51 Å, 3 Na at 2.27–2.34 Å
O ×1 at 0.0402 0.4347 0.1211; neighbours 1 P at 1.55 Å, 2 Na at 2.32–2.51 Å
O ×1 at 0.0696 0.4606 0.3840; neighbours 1 P at 1.55 Å, 3 Na at 2.32–3.01 Å
O ×1 at 0.6423 0.0863 0.9610; neighbours 1 C at 1.31 Å, 1 Ni at 1.88 Å, 1 Na at 2.43 Å
O ×1 at 0.4136 0.8578 0.5387; neighbours 1 C at 1.31 Å, 1 Ni at 1.88 Å, 1 Na at 2.43 Å
O ×1 at 0.6589 0.1786 0.7977; neighbours 1 C at 1.28 Å, 1 Ni at 2.11 Å, 2 Na at 2.26–2.56 Å
O ×1 at 0.3214 0.8414 0.7021; neighbours 1 C at 1.28 Å, 1 Ni at 2.10 Å, 2 Na at 2.26–2.56 Å
O ×1 at 0.1498 0.8602 0.4560; neighbours 1 C at 1.27 Å, 1 Ni at 2.07 Å, 2 Na at 2.35–2.69 Å
O ×1 at 0.6401 0.3501 0.0439; neighbours 1 C at 1.27 Å, 1 Ni at 2.07 Å, 2 Na at 2.36–2.68 Å
O ×1 at 0.3145 0.0945 0.4565; neighbours 1 C at 1.31 Å, 1 Ni at 1.90 Å, 2 Na at 2.37–2.46 Å
O ×1 at 0.4055 0.1853 0.0430; neighbours 1 C at 1.31 Å, 1 Ni at 1.90 Å, 2 Na at 2.36–2.46 Å
O ×1 at 0.8465 0.8048 0.4506; neighbours 1 C at 1.27 Å, 1 Ni at 2.06 Å, 2 Na at 2.25–2.96 Å
O ×1 at 0.6949 0.6535 0.0493; neighbours 1 C at 1.27 Å, 1 Ni at 2.06 Å, 2 Na at 2.25–2.96 Å
O ×1 at 0.4139 0.3588 0.7120; neighbours 1 C at 1.27 Å, 1 Ni at 2.05 Å, 2 Na at 2.52–2.97 Å
O ×1 at 0.1409 0.0861 0.7879; neighbours 1 C at 1.27 Å, 1 Ni at 2.05 Å, 2 Na at 2.52–2.97 Å
O ×1 at 0.8564 0.9194 0.2201; neighbours 1 C at 1.28 Å, 1 Ni at 2.05 Å, 2 Na at 2.30–2.36 Å
O ×1 at 0.5805 0.6435 0.2796; neighbours 1 C at 1.28 Å, 1 Ni at 2.05 Å, 2 Na at 2.30–2.36 Å
O ×1 at 0.2977 0.3535 0.9540; neighbours 1 C at 1.28 Å, 1 Ni at 2.12 Å, 2 Na at 2.33–2.46 Å
O ×1 at 0.1463 0.2020 0.5456; neighbours 1 C at 1.28 Å, 1 Ni at 2.12 Å, 2 Na at 2.33–2.46 Å
O ×1 at 0.6736 0.9127 0.5250; neighbours 1 C at 1.29 Å, 1 Ni at 1.86 Å, 1 Na at 2.23 Å
O ×1 at 0.5870 0.8262 0.9746; neighbours 1 C at 1.29 Å, 1 Ni at 1.86 Å, 1 Na at 2.23 Å
O ×1 at 0.3391 0.6449 0.9393; neighbours 1 C at 1.27 Å, 1 Ni at 2.08 Å, 2 Na at 2.41–3.02 Å
O ×1 at 0.8549 0.1606 0.5603; neighbours 1 C at 1.27 Å, 1 Ni at 2.08 Å, 2 Na at 2.41–3.02 Å
O ×1 at 0.6838 0.1646 0.3018; neighbours 1 C at 1.28 Å, 1 Ni at 2.14 Å, 2 Na at 2.31–2.42 Å
O ×1 at 0.3352 0.8162 0.1978; neighbours 1 C at 1.28 Å, 1 Ni at 2.14 Å, 2 Na at 2.30–2.42 Å
O ×1 at 0.3506 0.9145 0.0395; neighbours 1 C at 1.31 Å, 1 Ni at 1.89 Å, 1 Na at 2.27 Å
O ×1 at 0.5851 0.1489 0.4596; neighbours 1 C at 1.31 Å, 1 Ni at 1.89 Å, 1 Na at 2.27 Å
O ×1 at 0.9110 0.5366 0.5977; neighbours 1 P at 1.51 Å, 3 Na at 2.24–2.38 Å
O ×1 at 0.9636 0.5878 0.9021; neighbours 1 P at 1.51 Å, 3 Na at 2.24–2.38 Å
O ×1 at 0.9129 0.8183 0.8416; neighbours 1 P at 1.55 Å, 2 Na at 2.33–2.68 Å
O ×1 at 0.6821 0.5888 0.6606; neighbours 1 P at 1.55 Å, 2 Na at 2.33–2.69 Å
Volume 317.7 Å³ per formula unit, formation energy -4709 kJ/mol

### LiScIn2
Space group Fm-3m (No. 225), 16 atoms in the conventional cell
Cell: a = 6.902 Å
Li ×4 at 0.5000 0.0000 0.5000; neighbours 8 In at 2.99 Å, 6 Sc at 3.45 Å
Sc ×4 at 0.0000 0.0000 0.5000; neighbours 8 In at 2.99 Å, 6 Li at 3.45 Å
In ×8 at 0.2500 0.2500 0.7500; neighbours 4 Sc at 2.99 Å, 4 Li at 2.99 Å, 6 In at 3.45 Å
Volume 82.2 Å³ per formula unit, formation energy -148 kJ/mol
Same arrangement of atoms: ScAg2Ga, ZrAu2Zn, HoLuAg2, Hf2ReOs

### RbCrH4C4O10
Space group C2/m (No. 12), 40 atoms in the conventional cell
Cell: a = 6.575 Å, b = 7.221 Å, c = 10.040 Å, β = 92.25 °
Rb ×2 at 0.5000 0.0000 0.0000; neighbours 8 O at 2.95–2.99 Å
Cr ×2 at 0.5000 0.5000 0.5000; neighbours 6 O at 1.96–1.98 Å
H ×8 at 0.3519 0.8883 0.5977; neighbours 1 O at 0.98 Å
C ×8 at 0.1265 0.8924 0.2515; neighbours 2 O at 1.21–1.30 Å, 1 C at 1.55 Å
O ×4 at 0.2924 0.0000 0.5555; neighbours 2 H at 0.98 Å, 1 Cr at 1.98 Å
O ×8 at 0.3134 0.6944 0.8426; neighbours 1 C at 1.21 Å, 2 Rb at 2.95–2.99 Å
O ×8 at 0.4397 0.6792 0.6393; neighbours 1 C at 1.30 Å, 1 Cr at 1.96 Å
Volume 238.1 Å³ per formula unit, formation energy -2803 kJ/mol